# Crystal structures (calculated, ±5 kJ/mol per atom)

La7Pd17P12
Space group C2/m (No. 12), 72 atoms in the conventional cell
Cell: a = 24.410 Å, b = 4.068 Å, c = 13.597 Å, β = 112.08 °
La ×2 at 0.0000 0.5000 0.5000
La ×4 at 0.8646 0.5000 0.9994
La ×4 at 0.7342 0.5000 0.6868
La ×4 at 0.9176 0.5000 0.7371
P ×4 at 0.5603 0.5000 0.0737
P ×4 at 0.8872 0.0000 0.1732
P ×4 at 0.6886 0.5000 0.3815
P ×4 at 0.8655 0.5000 0.4207
P ×4 at 0.5102 0.5000 0.3288
P ×4 at 0.7335 0.5000 0.1175
Pd ×4 at 0.8392 0.0000 0.8064
Pd ×4 at 0.5264 0.5000 0.8757
Pd ×4 at 0.8894 0.0000 0.5410
Pd ×2 at 0.5000 0.0000 0.0000
Pd ×4 at 0.5484 0.0000 0.7471
Pd ×4 at 0.7978 0.5000 0.5121
Pd ×4 at 0.6655 0.0000 0.7753
Pd ×4 at 0.9060 0.0000 0.3549
Pd ×4 at 0.7170 0.5000 0.9277
Volume 625.6 Å³ per formula unit, formation energy -3729 kJ/mol

LaPd2P2
Space group I4/mmm (No. 139), 10 atoms in the conventional cell
Cell: a = 4.181 Å, c = 9.833 Å
La ×2 at 0.5000 0.5000 0.5000
P ×4 at 0.0000 0.0000 0.3861
Pd ×4 at 0.0000 0.5000 0.2500
Volume 86.0 Å³ per formula unit, formation energy -523 kJ/mol
Same arrangement of atoms: NdPd2As2, GdNi2Si2, PrCu2Ge2, LaCu2Ge2

---

# Crystal structure

La3Pd20P6
Space group Fm-3m (No. 225), 116 atoms in the conventional cell
Cell: a = 12.228 Å
La ×8 at 0.2500 0.7500 0.7500; neighbours 16 Pd at 2.89–3.33 Å
La ×4 at 0.0000 0.5000 0.5000; neighbours 12 Pd at 3.01 Å, 6 P at 3.22 Å
P ×24 at 0.7631 0.5000 0.0000; neighbours 8 Pd at 2.39–2.48 Å, 1 La at 3.22 Å
Pd ×32 at 0.8863 0.3863 0.8863; neighbours 3 P at 2.48 Å, 9 Pd at 2.78–3.04 Å, 1 La at 2.89 Å
Pd ×48 at 0.0000 0.6739 0.6739; neighbours 2 P at 2.39 Å, 9 Pd at 2.63–3.04 Å, 3 La at 3.01–3.33 Å
Volume 457.1 Å³ per formula unit, formation energy -2080 kJ/mol
Same arrangement of atoms: Mn3Co20B6, Zr3Ni20B6, Ta3Ni20B6, Ce3Pd20P6